Crystal structures of MgNiMn4O8 (calculated, from a machine-learned potential, ±9 kJ/mol)

A) P-1, 146.7 Å³ per formula unit, relative energy 23.7 kJ/mol; a = 5.792 Å, b = 5.831 Å, c = 5.897 Å, α = 93.6 °, β = 117.1 °, γ = 118.0 °
   Mg: 6 O at 2.04–2.28 Å
   Mn: 6 O at 1.90–2.27 Å
   Ni: 6 O at 2.00–2.06 Å
   O: 2 to 4 Mn at 1.90–2.27 Å, 0 to 1 Ni at 2.00–2.06 Å, 0 to 1 Mg at 2.04–2.28 Å
B) P-1, 147.9 Å³ per formula unit, relative energy 0.0 kJ/mol; a = 5.700 Å, b = 5.936 Å, c = 5.955 Å, α = 118.9 °, β = 91.1 °, γ = 117.9 °
   Mg: 6 O at 2.09–2.17 Å
   Mn: 6 O at 1.90–2.24 Å
   Ni: 6 O at 2.04–2.20 Å
   O: 2 to 4 Mn at 1.90–2.24 Å, 0 to 1 Ni at 2.04–2.20 Å, 0 to 1 Mg at 2.09–2.17 Å